Reaction energies between solids at 0 K (calculated)

4 NdBr3 + 3 ZrCl4 → 4 NdCl3 + 3 ZrBr4   91 ± 20 kJ/mol
3 CaO + 2 NdN → Ca3N2 + Nd2O3   302 ± 30 kJ/mol
3 BaTe + 2 AlCl3 → 3 BaCl2 + Al2Te3   −230 ± 40 kJ/mol
Na2Te + MgO → Na2O + MgTe   304 ± 14 kJ/mol
3 BaI2 + 2 GaBr3 → 3 BaBr2 + 2 GaI3   −115 ± 12 kJ/mol
2 K3N + Nd2S3 → 3 K2S + 2 NdN   −902 ± 40 kJ/mol
2 Ga2Te3 + 3 HfCl4 → 4 GaCl3 + 3 HfTe2   456 ± 70 kJ/mol
2 SrI2 + HfBr4 → 2 SrBr2 + HfI4   −72 ± 8 kJ/mol
2 Li3N + Y2Te3 → 3 Li2Te + 2 YN   −640 ± 40 kJ/mol
2 Cs2Se + HfI4 → 4 CsI + HfSe2   −593 ± 30 kJ/mol